Reactions of AgI with iodides of group 12 (calculated, ±5 kJ/mol)

element: Zn, Cd, Hg
reaction: ZnI2 + 2 AgI -> Ag2ZnI4, CdI2 + 2 AgI -> Ag2CdI4, HgI2 + 2 AgI -> Ag2HgI4
reaction energy per formula unit formed (kJ/mol): -3, 0, -5

Crystal structures of AgIn2Se3I (±7 meV/atom)

a) R-3m, 187.2 Å³ per formula unit, energy above the lowest 17 meV/atom; a = 8.156 Å, c = 19.499 Å
   In (0.000, 0.000, 0.000): 6 Se at 2.77 Å
   In (0.000, 0.500, 0.500): 4 Se at 2.68 Å, 2 I at 3.05 Å
   Ag (0.000, 0.000, 0.422): 3 Se at 2.59 Å, 1 I at 3.04 Å
   Se (0.633, 0.817, 0.575): 1 Ag at 2.59 Å, 3 In at 2.68–2.77 Å
   I (0.000, 0.000, 0.734): 1 Ag at 3.04 Å, 3 In at 3.05 Å

b) Cm, 208.5 Å³ per formula unit, energy above the lowest 0 meV/atom; a = 13.775 Å, b = 4.104 Å, c = 7.489 Å, β = 100.0 °
   In (0.934, 0.500, 0.829): 3 Se at 2.55–2.62 Å, 1 I at 2.72 Å
   In (0.691, 0.500, 0.062): 4 Se at 2.56–2.63 Å
   Ag (0.693, 0.000, 0.532): 3 Se at 2.57–2.65 Å, 1 I at 2.83 Å
   Se (0.998, 0.000, 0.032): 3 In at 2.62 Å
   Se (0.766, 0.000, 0.239): 2 In at 2.56 Å, 1 Ag at 2.57 Å
   Se (0.747, 0.500, 0.751): 2 In at 2.55–2.58 Å, 2 Ag at 2.65 Å
   I (0.985, 0.500, 0.493): 1 In at 2.72 Å, 1 Ag at 2.83 Å

Mixtures of solids and their lowest-energy products at 0 K

AgI + LuI3: no products of lower energy found
Pr2S3 + Ga: no products of lower energy found
BiBr3 + WBr4: no products of lower energy found
EuS + Dy2S3 → EuDy2S4   −20 ± 15 kJ/mol

3 AgI + La = 3 Ag + LaI3   -486 ± 13 kJ/mol
LaN + Tm = La + TmN   -107 ± 20 kJ/mol
SiF4 + IrF4: no products of lower energy found

3 AgI + Sc = 3 Ag + ScI3   -75 ± 3 kcal/mol
BeS + HfS2: no products of lower energy found
Li2Te + Y2Te3: no products of lower energy found
CaF2 + ZnF2: no products of lower energy found
ThO2 + Bi2O3: no products of lower energy found
3 PF5 + 5 Ce = 3 P + 5 CeF3   -881 ± 10 kcal/mol

AgI + PmI3: no products of lower energy found

Pr2S3 + Ag: no products of lower energy found

Al2O3 + In2O3: no products of lower energy found

TmI3 + In: no products of lower energy found

3 Li2O + Ga2O3 -> Li5GaO4 + LiGaO2
Formation energies (kJ/mol): Li2O -601; Ga2O3 -1099; Li5GaO4 -2133; LiGaO2 -914.
ΔE = 1×(-2133) + 1×(-914) − 3×(-601) − 1×(-1099) = -145 ± 20 kJ/mol

HgI2 + Pb -> Hg + PbI2
Formation energies (kJ/mol): HgI2 -105; Pb 0; Hg 0; PbI2 -175.
ΔE = 1×(0) + 1×(-175) − 1×(-105) − 1×(0) = -70 ± 8 kJ/mol

AgI + CaI2: no products of lower energy found
PaCl5 + SrCl2: no products of lower energy found
Sb2Te3 + Ga2Te3: no products of lower energy found
ReO2 + GeO2: no products of lower energy found
UCl6 + MgCl2: no products of lower energy found
2 CuSe + SiSe2 → Se + Cu2SiSe3   −15 ± 30 kJ/mol
PbCl2 + AlCl3: no products of lower energy found
TlF3 + RuF3: no products of lower energy found

Crystal structures of AgI (±0.3 kcal/mol)

a) P6_3mc, 68.3 Å³ per formula unit, relative energy 0.0 kcal/mol; a = 4.596 Å, c = 7.470 Å
   Ag (0.333, 0.667, 0.002): 4 I at 2.81 Å
   I (0.333, 0.667, 0.378): 4 Ag at 2.81 Å
b) Pm-3m, 53.6 Å³ per formula unit, relative energy 14.5 kcal/mol; a = 3.769 Å
   Ag (0.500, 0.500, 0.500): 8 I at 3.26 Å
   I (0.000, 0.000, 0.000): 8 Ag at 3.26 Å
c) P6_3mc, 62.8 Å³ per formula unit, relative energy 0.1 kcal/mol; a = 4.475 Å, c = 14.495 Å
   Ag (0.000, 0.000, 0.318): 4 I at 2.86 Å
   Ag (0.667, 0.333, 0.432): 4 I at 2.85 Å
   I (0.000, 0.000, 0.016): 4 Ag at 2.85 Å
   I (0.667, 0.333, 0.234): 4 Ag at 2.86 Å
d) I-4m2, 68.3 Å³ per formula unit, relative energy 0.0 kcal/mol; a = 4.601 Å, c = 6.449 Å
   Ag (0.000, 0.000, 0.500): 4 I at 2.81 Å
   I (0.000, 0.500, 0.750): 4 Ag at 2.81 Å
e) P4/nmm, 61.1 Å³ per formula unit, relative energy 0.1 kcal/mol; a = 4.463 Å, c = 6.136 Å; origin choice 2
   Ag (0.750, 0.250, 0.000): 4 I at 2.87 Å
   I (0.750, 0.750, 0.707): 4 Ag at 2.87 Å
f) Fm-3m, 54.9 Å³ per formula unit, relative energy 0.7 kcal/mol; a = 6.034 Å
   Ag (0.500, 0.000, 0.000): 6 I at 3.02 Å
   I (0.000, 0.000, 0.000): 6 Ag at 3.02 Å
g) F-43m, 68.3 Å³ per formula unit, relative energy 0.0 kcal/mol; a = 6.488 Å
   Ag (0.750, 0.250, 0.750): 4 I at 2.81 Å
   I (0.000, 0.000, 0.000): 4 Ag at 2.81 Å